## Polymorphs of NiCr11S16 (calculated, from a machine-learned potential, ±7 meV/atom)

1) C2/m, 454.8 Å³ per formula unit, energy above the lowest 5 meV/atom
   Cr: 6 S at 2.34–2.48 Å
   Ni: 6 S at 2.37–2.45 Å
   S: 3 to 5 Cr at 2.34–2.48 Å, 0 to 2 Ni at 2.37–2.45 Å
2) P-1, 452.4 Å³ per formula unit, energy above the lowest 0 meV/atom
   Cr: 6 S at 2.34–2.49 Å
   Ni: 6 S at 2.38–2.47 Å
   S: 3 to 5 Cr at 2.34–2.49 Å, 0 to 1 Ni at 2.38–2.47 Å